## Crystal structures (calculated, ±5 kJ/mol per atom)

RhB8C13P2H39
Space group P2_1/c (No. 14), 252 atoms in the conventional cell
Cell: a = 15.939 Å, b = 9.786 Å, c = 16.237 Å, β = 119.95 °
B: neighbours 1 H at 1.19 Å, 0 to 1 C at 1.60–1.62 Å, 2 to 5 B at 1.70–1.82 Å, 0 to 1 Rh at 2.01–2.32 Å
P: neighbours 3 C at 1.82 Å, 1 Rh at 2.36 Å
H: neighbours 0 to 1 C at 1.08–1.09 Å, 0 to 1 B at 1.19 Å
Rh: neighbours 3 B at 2.01–2.32 Å, 2 P at 2.36 Å
C: neighbours 1 to 3 H at 1.08–1.09 Å, 0 to 4 B at 1.60–1.62 Å, 0 to 1 C at 1.52 Å, 0 to 1 P at 1.82 Å
Volume 548.6 Å³ per formula unit, formation energy -1005 kJ/mol

TaRu2Zn
Space group Fm-3m (No. 225), 16 atoms in the conventional cell
Cell: a = 6.131 Å
Ta ×4; neighbours 8 Ru at 2.65 Å, 6 Zn at 3.07 Å
Zn ×4; neighbours 8 Ru at 2.65 Å, 6 Ta at 3.07 Å
Ru ×8; neighbours 4 Zn at 2.65 Å, 4 Ta at 2.65 Å, 6 Ru at 3.07 Å
Volume 57.6 Å³ per formula unit, formation energy -146 kJ/mol
Same arrangement of atoms: MgNi2Zn, FeRh2In, ScRu2Sn, LiLu2Tc

LiCeTi4O12
Space group P1 (No. 1), 18 atoms in the conventional cell
Cell: a = 5.234 Å, b = 5.236 Å, c = 7.795 Å, α = 89.89 °, β = 89.68 °, γ = 88.62 °
Li ×1; neighbours 4 O at 2.00–2.10 Å
Ce ×1; neighbours 10 O at 2.22–2.79 Å
Ti ×1; neighbours 6 O at 1.84–2.20 Å
Ti ×1; neighbours 6 O at 1.83–2.15 Å
Ti ×1; neighbours 6 O at 1.81–2.20 Å
Ti ×1; neighbours 6 O at 1.78–2.22 Å
O ×1; neighbours 2 Ti at 1.90–1.94 Å, 1 Ce at 2.25 Å
O ×1; neighbours 2 Ti at 1.89–1.92 Å, 1 Ce at 2.25 Å
O ×1; neighbours 2 Ti at 1.89–1.98 Å, 1 Ce at 2.35 Å
O ×1; neighbours 2 Ti at 1.88–1.97 Å, 1 Ce at 2.36 Å
O ×1; neighbours 2 Ti at 1.78–2.02 Å, 1 Li at 2.09 Å
O ×1; neighbours 2 Ti at 1.87–2.22 Å, 1 Ce at 2.22 Å
O ×1; neighbours 2 Ti at 2.11 Å, 1 Ce at 2.39 Å
O ×1; neighbours 2 Ti at 1.83–1.85 Å, 1 Li at 2.10 Å
O ×1; neighbours 2 Ti at 1.83 Å, 1 Li at 2.05 Å
O ×1; neighbours 2 Ti at 2.15–2.20 Å, 2 Ce at 2.54–2.79 Å
O ×1; neighbours 2 Ti at 1.81–1.88 Å, 1 Li at 2.00 Å
O ×1; neighbours 2 Ti at 2.15–2.20 Å, 2 Ce at 2.57–2.75 Å
Volume 213.5 Å³ per formula unit, formation energy -4741 kJ/mol